# Relaxed crystal structures (calculated, machine-learned potential, ±1.2 kcal/mol per atom)

### GaN
Space group P1 (No. 1), 100 atoms in the conventional cell
Cell: a = 10.430 Å, b = 10.559 Å, c = 12.356 Å, α = 92.07 °, β = 90.40 °, γ = 92.46 °
Ga: neighbours 1 to 5 N at 1.83–2.31 Å, 0 to 1 Ga at 2.34–2.47 Å
N: neighbours 0 to 1 N at 1.10–1.55 Å, 0 to 4 Ga at 1.83–2.31 Å
Volume 27.2 Å³ per formula unit, formation energy 8 kcal/mol

---

### Na5InO4
Space group Pbca (No. 61), 80 atoms in the conventional cell
Cell: a = 10.501 Å, b = 10.710 Å, c = 10.653 Å
Na ×8 at 0.1028 0.6615 0.1191; neighbours 4 O at 2.28–2.38 Å
Na ×8 at 0.6423 0.1027 0.8867; neighbours 4 O at 2.27–2.38 Å
Na ×8 at 0.5948 0.1469 0.6250; neighbours 4 O at 2.29–2.38 Å
Na ×8 at 0.6670 0.6175 0.1064; neighbours 4 O at 2.28–2.50 Å
Na ×8 at 0.1326 0.6189 0.8501; neighbours 4 O at 2.32–2.37 Å
In ×8 at 0.8848 0.6221 0.3532; neighbours 4 O at 2.06–2.09 Å
O ×8 at 0.5091 0.9880 0.7471; neighbours 1 In at 2.06 Å, 5 Na at 2.32–2.50 Å
O ×8 at 0.2373 0.4562 0.5151; neighbours 1 In at 2.08 Å, 5 Na at 2.27–2.38 Å
O ×8 at 0.7685 0.7426 0.2528; neighbours 1 In at 2.07 Å, 5 Na at 2.31–2.38 Å
O ×8 at 0.9993 0.7437 0.4568; neighbours 1 In at 2.09 Å, 5 Na at 2.28–2.34 Å
Volume 149.8 Å³ per formula unit, formation energy -378 kcal/mol

---

### PmAu2Pb
Space group Fm-3m (No. 225), 16 atoms in the conventional cell
Cell: a = 7.079 Å
Pm ×4 at 0.0000 0.0000 0.5000; neighbours 8 Au at 3.07 Å, 6 Pb at 3.54 Å
Pb ×4 at 0.0000 0.0000 0.0000; neighbours 8 Au at 3.07 Å, 6 Pm at 3.54 Å
Au ×8 at 0.7500 0.2500 0.7500; neighbours 4 Pb at 3.07 Å, 4 Pm at 3.07 Å
Volume 88.7 Å³ per formula unit, formation energy -55 kcal/mol
Same arrangement of atoms: Li2CaIn, Li2YbSn, Be2PtAg, YbHoCd2

---

### Ba5Bi3O11
Space group Cm (No. 8), 38 atoms in the conventional cell
Cell: a = 8.640 Å, b = 8.709 Å, c = 9.139 Å, β = 91.40 °
Ba ×4 at 0.2670 0.7434 0.7640; neighbours 10 O at 2.67–3.43 Å
Ba ×4 at 0.2709 0.7370 0.2111; neighbours 9 O at 2.67–3.47 Å
Ba ×2 at 0.0016 0.0000 0.4970; neighbours 5 O at 2.49–2.75 Å
Bi ×2 at 0.0221 0.0000 0.9933; neighbours 6 O at 2.08–2.11 Å
Bi ×2 at 0.5102 0.0000 0.9884; neighbours 6 O at 2.12–2.60 Å
Bi ×2 at 0.5048 0.0000 0.4972; neighbours 5 O at 2.12–2.46 Å
O ×2 at 0.7806 0.0000 0.9639; neighbours 2 Bi at 2.10–2.35 Å, 4 Ba at 2.80–3.06 Å
O ×4 at 0.5177 0.2599 0.9922; neighbours 2 Bi at 2.09–2.27 Å, 4 Ba at 2.93–3.04 Å
O ×2 at 0.0615 0.0000 0.7691; neighbours 1 Bi at 2.08 Å, 5 Ba at 2.53–3.31 Å
O ×2 at 0.7326 0.0000 0.5878; neighbours 1 Bi at 2.12 Å, 3 Ba at 2.49–2.67 Å
O ×2 at 0.4545 0.0000 0.7609; neighbours 2 Bi at 2.12–2.46 Å, 4 Ba at 2.76–3.43 Å
O ×2 at 0.2601 0.0000 0.0453; neighbours 2 Bi at 2.10–2.23 Å, 4 Ba at 2.75–3.41 Å
O ×4 at 0.3736 0.7890 0.4848; neighbours 1 Bi at 2.16 Å, 3 Ba at 2.67–2.76 Å
O ×2 at 0.5673 0.0000 0.2692; neighbours 2 Bi at 2.17–2.60 Å, 4 Ba at 2.77–3.47 Å
O ×2 at 0.9901 0.0000 0.2210; neighbours 1 Bi at 2.11 Å, 5 Ba at 2.52–3.34 Å
Volume 343.7 Å³ per formula unit, formation energy -935 kcal/mol

---

### NaTiO2
Space group R-3m (No. 166), 12 atoms in the conventional cell
Cell: a = 3.002 Å, c = 16.211 Å
Na ×3 at 0.6667 0.3333 0.3333; neighbours 6 O at 2.35 Å
Ti ×3 at 0.0000 0.0000 0.5000; neighbours 6 O at 2.06 Å
O ×6 at 0.3333 0.6667 0.4309; neighbours 3 Ti at 2.06 Å, 3 Na at 2.35 Å
Volume 42.2 Å³ per formula unit, formation energy -250 kcal/mol
Same arrangement of atoms: CaZrN2, RbPrS2, RbLaS2, NaVO2

---

### C6H14N2O4Si
Space group P2_12_12_1 (No. 19), 108 atoms in the conventional cell
Cell: a = 6.707 Å, b = 7.757 Å, c = 18.988 Å
Si ×4 at 0.7070 0.3015 0.6815; neighbours 4 C at 1.86–1.91 Å
H ×4 at 0.7957 0.1309 0.5733; neighbours 1 C at 1.09 Å
H ×4 at 0.7798 0.6157 0.6673; neighbours 1 C at 1.09 Å
H ×4 at 0.6763 0.5325 0.5894; neighbours 1 C at 1.09 Å
H ×4 at 0.7977 0.9974 0.6481; neighbours 1 C at 1.09 Å
H ×4 at 0.3019 0.6638 0.5113; neighbours 1 N at 1.01 Å
H ×4 at 0.8548 0.1524 0.7841; neighbours 1 C at 1.09 Å
H ×4 at 0.2960 0.4606 0.5493; neighbours 1 N at 1.01 Å
H ×4 at 0.1374 0.1296 0.5217; neighbours 1 N at 1.01 Å
H ×4 at 0.0405 0.2594 0.7344; neighbours 1 C at 1.09 Å
H ×4 at 0.1856 0.9438 0.5701; neighbours 1 N at 1.01 Å
H ×4 at 0.8846 0.3781 0.7915; neighbours 1 C at 1.09 Å
H ×4 at 0.4523 0.4049 0.7652; neighbours 1 C at 1.09 Å
H ×4 at 0.3484 0.3871 0.6795; neighbours 1 C at 1.09 Å
H ×4 at 0.3890 0.2011 0.7312; neighbours 1 C at 1.09 Å
C ×4 at 0.0562 0.6147 0.5703; neighbours 2 O at 1.23–1.35 Å, 1 N at 1.34 Å
C ×4 at 0.4081 0.1283 0.5671; neighbours 2 O at 1.23–1.33 Å, 1 N at 1.33 Å
C ×4 at 0.7789 0.5039 0.6323; neighbours 2 H at 1.09 Å, 1 O at 1.45 Å, 1 Si at 1.89 Å
C ×4 at 0.4496 0.3273 0.7173; neighbours 3 H at 1.09 Å, 1 Si at 1.87 Å
C ×4 at 0.7187 0.1029 0.6226; neighbours 2 H at 1.09 Å, 1 O at 1.46 Å, 1 Si at 1.91 Å
C ×4 at 0.8887 0.2699 0.7547; neighbours 3 H at 1.09 Å, 1 Si at 1.86 Å
N ×4 at 0.2393 0.5815 0.5463; neighbours 2 H at 1.01 Å, 1 C at 1.34 Å
N ×4 at 0.2283 0.0624 0.5542; neighbours 2 H at 1.01 Å, 1 C at 1.33 Å
O ×4 at 0.4635 0.2706 0.5454; neighbours 1 C at 1.23 Å
O ×4 at 0.9694 0.7533 0.5642; neighbours 1 C at 1.23 Å
O ×4 at 0.5243 0.0289 0.6068; neighbours 2 C at 1.33–1.46 Å
O ×4 at 0.9774 0.4787 0.6043; neighbours 2 C at 1.35–1.45 Å
Volume 247.0 Å³ per formula unit, formation energy -293 kcal/mol